Ternary oxides from PbO and oxides of group 6 (calculated, from a machine-learned potential, ±0.1 eV)

element	reaction	energy per formula unit of product (eV)	change in volume (%)
Cr	CrO3 + PbO → PbCrO4	-1.22	-10.4
Mo	MoO3 + PbO → PbMoO4	-0.89	-1.1
W	WO3 + PbO → PbWO4	-0.69	-2.3

---

Ternary oxides from Sm2O3 and oxides of the 4d metals (±0.18 eV)

{"element": "Zr", "reaction": "2 ZrO2 + Sm2O3 = Sm2Zr2O7", "reaction energy per formula unit formed (eV)": "-0.44"}
{"element": "Mo", "reaction": "2 MoO2 + Sm2O3 = Sm2Mo2O7", "reaction energy per formula unit formed (eV)": "0.11"}
{"element": "Tc", "reaction": "2 TcO2 + Sm2O3 = Sm2Tc2O7", "reaction energy per formula unit formed (eV)": "-0.88"}
{"element": "Ru", "reaction": "2 RuO2 + Sm2O3 = Sm2Ru2O7", "reaction energy per formula unit formed (eV)": "-0.50"}

---

Ternary oxides from Y2O3 and oxides of the 5d metals (±18 kJ/mol)

element: Hf, Ir, Pt
reaction: 2 HfO2 + Y2O3 -> Y2Hf2O7, 2 IrO2 + Y2O3 -> Y2Ir2O7, 2 PtO2 + Y2O3 -> Y2Pt2O7
energy per formula unit of product (kJ/mol): 0, -37, -169
change in volume (%): -0.6, -5.2, -5.0

---

Ternary oxides from PdO and oxides of the lanthanides (±5 kcal/mol)

element: La, Nd, Sm, Eu, Gd
reaction: 2 La2O3 + PdO → PdLa4O7, 2 Nd2O3 + PdO → PdNd4O7, 2 Sm2O3 + PdO → PdSm4O7, 2 Eu2O3 + PdO → PdEu4O7, 2 Gd2O3 + PdO → PdGd4O7
reaction energy per formula unit formed (kcal/mol): -9, -9, -6, 0, -5

---

Ternary oxides from Pr2O3 and oxides of group 5 (±0.1 eV)

| element | reaction | energy per formula unit of product (eV) |
| --- | --- | --- |
| V | V2O5 + Pr2O3 = 2 PrVO4 | -1.58 |
| Nb | Nb2O5 + Pr2O3 = 2 PrNbO4 | -1.17 |
| Ta | Ta2O5 + Pr2O3 = 2 PrTaO4 | -1.04 |

---

Ternary oxides from Pr2O3 and oxides of group 13 (±1.9 kcal/mol)

element: B, Al, Ga, In
reaction: B2O3 + Pr2O3 ⟶ 2 PrBO3, Al2O3 + Pr2O3 ⟶ 2 PrAlO3, Ga2O3 + Pr2O3 ⟶ 2 PrGaO3, In2O3 + Pr2O3 ⟶ 2 PrInO3
reaction energy per formula unit formed (kcal/mol): -22, -13, -8, -3